# Relaxed crystal structures (calculated, ±0.05 eV per atom)

CsMg14C
Space group P1 (No. 1), 16 atoms in the conventional cell
Cell: a = 6.217 Å, b = 6.363 Å, c = 10.296 Å, α = 74.39 °, β = 88.89 °, γ = 79.62 °
Cs ×1 at 0.5120 0.7594 0.2291; neighbours 20 Mg at 3.42–4.46 Å
Mg ×1 at 0.0059 0.7070 0.0712; neighbours 9 Mg at 3.06–3.44 Å, 2 Cs at 3.45–3.68 Å
Mg ×1 at 0.8898 0.9499 0.6294; neighbours 1 C at 2.22 Å, 10 Mg at 2.97–3.35 Å
Mg ×1 at 0.4029 0.3215 0.0774; neighbours 8 Mg at 2.95–3.25 Å, 2 Cs at 3.44–3.71 Å
Mg ×1 at 0.3781 0.3769 0.5906; neighbours 1 C at 2.19 Å, 10 Mg at 3.03–3.40 Å, 1 Cs at 4.03 Å
Mg ×1 at 0.9251 0.2102 0.0968; neighbours 10 Mg at 3.07–3.37 Å, 3 Cs at 4.13–4.46 Å
Mg ×1 at 0.8712 0.4610 0.6128; neighbours 1 C at 2.26 Å, 9 Mg at 2.99–3.41 Å, 1 Cs at 4.36 Å
Mg ×1 at 0.0222 0.7993 0.3852; neighbours 1 C at 2.19 Å, 9 Mg at 2.97–3.44 Å, 2 Cs at 3.42–3.66 Å
Mg ×1 at 0.1705 0.5555 0.8172; neighbours 1 C at 2.19 Å, 10 Mg at 2.95–3.28 Å
Mg ×1 at 0.3932 0.8677 0.5884; neighbours 1 C at 2.21 Å, 10 Mg at 3.12–3.43 Å, 1 Cs at 3.97 Å
Mg ×1 at 0.6499 0.6415 0.8730; neighbours 11 Mg at 3.10–3.37 Å, 1 Cs at 3.98 Å
Mg ×1 at 0.1146 0.3075 0.3447; neighbours 10 Mg at 3.08–3.43 Å, 3 Cs at 4.05–4.32 Å
Mg ×1 at 0.2116 0.0415 0.8578; neighbours 10 Mg at 3.06–3.36 Å, 1 Cs at 4.09 Å
Mg ×1 at 0.6347 0.1922 0.3710; neighbours 8 Mg at 3.01–3.31 Å, 2 Cs at 3.46–3.64 Å
Mg ×1 at 0.6851 0.1397 0.8585; neighbours 10 Mg at 3.07–3.36 Å, 1 Cs at 4.17 Å
C ×1 at 0.1334 0.6691 0.5968; neighbours 6 Mg at 2.19–2.26 Å
Volume 385.6 Å³ per formula unit, formation energy 2.37 eV per formula unit

CsMnC3N3
Space group Fm-3m (No. 225), 64 atoms in the conventional cell
Cell: a = 10.073 Å
Cs ×8 at 0.7500 0.2500 0.2500; neighbours 12 N at 3.61 Å
Mn ×4 at 0.0000 0.5000 0.0000; neighbours 6 N at 1.95 Å
Mn ×4 at 0.0000 0.0000 0.0000; neighbours 6 C at 1.92 Å
C ×24 at 0.3098 0.5000 0.0000; neighbours 1 N at 1.18 Å, 1 Mn at 1.92 Å
N ×24 at 0.6931 0.0000 0.0000; neighbours 1 C at 1.18 Å, 1 Mn at 1.95 Å, 4 Cs at 3.61 Å
Volume 127.8 Å³ per formula unit, formation energy -1.53 eV per formula unit

Cs2NaMnC6N6
Space group P2_1/c (No. 14), 32 atoms in the conventional cell
Cell: a = 7.343 Å, b = 7.918 Å, c = 13.016 Å, β = 124.15 °
Cs ×4 at 0.7297 0.5681 0.2520; neighbours 8 N at 3.20–3.76 Å
Na ×2 at 0.5000 0.0000 0.0000; neighbours 6 N at 2.43–2.48 Å
Mn ×2 at 0.0000 0.0000 0.5000; neighbours 6 C at 1.98 Å
C ×4 at 0.2468 0.1432 0.5285; neighbours 1 N at 1.17 Å, 1 Mn at 1.99 Å
C ×4 at 0.8284 0.2901 0.9699; neighbours 1 N at 1.17 Å, 1 Mn at 1.99 Å
C ×4 at 0.1208 0.0151 0.6793; neighbours 1 N at 1.17 Å, 1 Mn at 1.98 Å
N ×4 at 0.1927 0.0275 0.7848; neighbours 1 C at 1.17 Å, 1 Na at 2.43 Å, 2 Cs at 3.27–3.33 Å
N ×4 at 0.7273 0.1667 0.9512; neighbours 1 C at 1.17 Å, 1 Na at 2.47 Å, 3 Cs at 3.20–3.76 Å
N ×4 at 0.3904 0.2299 0.5465; neighbours 1 C at 1.17 Å, 1 Na at 2.48 Å, 3 Cs at 3.38–3.70 Å
Volume 313.1 Å³ per formula unit, formation energy -3.15 eV per formula unit

Cs6Mo4C10S2O27
Space group Cmc2_1 (No. 36), 196 atoms in the conventional cell
Cell: a = 13.820 Å, b = 19.646 Å, c = 12.641 Å
Cs ×8 at 0.6792 0.1341 0.6834; neighbours 11 O at 3.14–3.80 Å, 2 S at 4.08–4.23 Å
Cs ×8 at 0.3234 0.8593 0.6376; neighbours 11 O at 2.98–3.74 Å, 1 S at 3.63 Å
Cs ×4 at 0.0000 0.1504 0.9427; neighbours 9 O at 3.06–3.58 Å, 1 S at 3.81 Å
Cs ×4 at 0.0000 0.9936 0.6949; neighbours 6 O at 3.01–3.27 Å, 1 S at 3.73 Å
Mo ×8 at 0.4038 0.9563 0.8999; neighbours 5 O at 1.69–2.32 Å, 1 S at 2.33 Å, 1 Mo at 2.66 Å
Mo ×8 at 0.0958 0.8256 0.8845; neighbours 5 O at 1.69–2.34 Å, 1 S at 2.33 Å, 1 Mo at 2.65 Å
C ×8 at 0.2203 0.0257 0.8634; neighbours 2 O at 1.22–1.29 Å, 1 C at 1.54 Å
C ×8 at 0.2257 0.0159 0.9845; neighbours 2 O at 1.22–1.29 Å, 1 C at 1.54 Å
C ×4 at 0.0000 0.6014 0.9185; neighbours 2 O at 1.25 Å, 1 C at 1.54 Å
C ×4 at 0.0000 0.6799 0.9118; neighbours 2 O at 1.25 Å, 1 C at 1.54 Å
C ×8 at 0.7695 0.2628 0.9725; neighbours 2 O at 1.22–1.29 Å, 1 C at 1.54 Å
C ×8 at 0.7780 0.2539 0.8519; neighbours 2 O at 1.22–1.30 Å, 1 C at 1.54 Å
S ×4 at 0.0000 0.4751 0.7514; neighbours 2 Mo at 2.33 Å, 4 Cs at 3.63–4.08 Å
S ×4 at 0.0000 0.8054 0.7361; neighbours 2 Mo at 2.33 Å, 4 Cs at 3.73–4.23 Å
O ×4 at 0.0000 0.4567 0.0104; neighbours 2 Mo at 1.93 Å, 2 Cs at 3.76 Å
O ×8 at 0.8739 0.3733 0.8889; neighbours 1 Mo at 1.69 Å, 2 Cs at 3.26–3.80 Å
O ×4 at 0.0000 0.8241 0.9943; neighbours 2 Mo at 1.92 Å
O ×8 at 0.1230 0.9090 0.8724; neighbours 1 Mo at 1.69 Å, 1 Cs at 3.27 Å
O ×8 at 0.3014 0.9835 0.0169; neighbours 1 C at 1.29 Å, 1 Mo at 2.12 Å, 2 Cs at 3.14–3.46 Å
O ×8 at 0.2898 0.9972 0.8114; neighbours 1 C at 1.29 Å, 1 Mo at 2.09 Å, 2 Cs at 3.17–3.52 Å
O ×8 at 0.1636 0.0405 0.0420; neighbours 1 C at 1.22 Å, 3 Cs at 3.05–3.37 Å
O ×8 at 0.1565 0.0603 0.8237; neighbours 1 C at 1.22 Å, 3 Cs at 3.01–3.23 Å
O ×8 at 0.4188 0.0730 0.9188; neighbours 1 C at 1.25 Å, 1 Mo at 2.32 Å, 2 Cs at 3.34–3.48 Å
O ×8 at 0.0812 0.7079 0.9074; neighbours 1 C at 1.25 Å, 1 Mo at 2.34 Å, 2 Cs at 3.46 Å
O ×8 at 0.1961 0.7983 0.0031; neighbours 1 C at 1.29 Å, 1 Mo at 2.11 Å, 2 Cs at 3.15–3.54 Å
O ×8 at 0.2094 0.7829 0.7986; neighbours 1 C at 1.30 Å, 1 Mo at 2.08 Å, 2 Cs at 2.98–3.29 Å
O ×8 at 0.8287 0.2367 0.0320; neighbours 1 C at 1.22 Å, 3 Cs at 3.12–3.18 Å
O ×8 at 0.8434 0.2213 0.8120; neighbours 1 C at 1.22 Å, 3 Cs at 3.06–3.51 Å
O ×4 at 0.0000 0.2174 0.6796; neighbours 3 Cs at 3.58–3.74 Å
Volume 858.1 Å³ per formula unit, formation energy -77.14 eV per formula unit

CsC2N3
Space group P3_121 (No. 152), 18 atoms in the conventional cell
Cell: a = 4.732 Å, c = 22.933 Å
Cs ×3 at 0.0000 0.2873 0.1667; neighbours 6 N at 3.14–3.21 Å
C ×6 at 0.9719 0.2615 0.7160; neighbours 2 N at 1.17–1.30 Å
N ×3 at 0.0000 0.1431 0.6667; neighbours 2 C at 1.30 Å
N ×6 at 0.9473 0.3388 0.7636; neighbours 1 C at 1.17 Å, 3 Cs at 3.14–3.21 Å
Volume 148.2 Å³ per formula unit, formation energy -0.18 eV per formula unit

CsCN
Space group Cc (No. 9), 12 atoms in the conventional cell
Cell: a = 8.251 Å, b = 5.114 Å, c = 8.811 Å, β = 107.23 °
Cs ×4 at 0.2584 0.3074 0.5402; neighbours 5 N at 3.17–3.78 Å
C ×4 at 0.5336 0.3232 0.3274; neighbours 1 N at 1.18 Å
N ×4 at 0.4842 0.1531 0.2355; neighbours 1 C at 1.18 Å, 5 Cs at 3.17–3.78 Å
Volume 88.8 Å³ per formula unit, formation energy -1.22 eV per formula unit

### CsNiC3N3S3
Space group P2_1/c (No. 14), 44 atoms in the conventional cell
Cell: a = 5.533 Å, b = 13.066 Å, c = 13.070 Å, β = 108.37 °
Cs ×4 at 0.0589 0.2721 0.7159
Ni ×2 at 0.5000 0.0000 0.5000
Ni ×2 at 0.0000 0.0000 0.0000
C ×4 at 0.0451 0.9075 0.5774
C ×4 at 0.3254 0.5498 0.7397
C ×4 at 0.4852 0.8807 0.9912
S ×4 at 0.5029 0.1128 0.6525
S ×4 at 0.7764 0.6641 0.5183
S ×4 at 0.6845 0.3542 0.9205
N ×4 at 0.2004 0.5089 0.6613
N ×4 at 0.2789 0.9132 0.9725
N ×4 at 0.1514 0.4430 0.9255
Volume 224.2 Å³ per formula unit, formation energy -1.34 eV per formula unit

### CsCNO
Space group Ima2 (No. 46), 16 atoms in the conventional cell
Cell: a = 7.870 Å, b = 6.431 Å, c = 6.471 Å
Cs ×4 at 0.5000 0.0000 0.7518
C ×4 at 0.7500 0.4981 0.7505
N ×4 at 0.7500 0.6272 0.8817
O ×4 at 0.2500 0.8645 0.1160
Volume 81.9 Å³ per formula unit, formation energy -4.42 eV per formula unit

### CsC3N3Se3
Space group C2/c (No. 15), 40 atoms in the conventional cell
Cell: a = 7.862 Å, b = 20.692 Å, c = 5.575 Å, β = 96.89 °
Cs ×4 at 0.0000 0.7799 0.7500
C ×4 at 0.5000 0.8555 0.7500
C ×8 at 0.2218 0.8827 0.3114
Se ×4 at 0.5000 0.9443 0.7500
Se ×8 at 0.1803 0.9425 0.5381
N ×8 at 0.7467 0.6580 0.6745
N ×4 at 0.5000 0.7993 0.7500
Volume 225.1 Å³ per formula unit, formation energy 1.37 eV per formula unit

### CsNaC2
Space group Pbcm (No. 57), 16 atoms in the conventional cell
Cell: a = 8.288 Å, b = 6.803 Å, c = 6.461 Å
Cs ×4 at 0.8445 0.0418 0.2500
Na ×4 at 0.4606 0.2500 0.0000
C ×4 at 0.2439 0.0595 0.2500
C ×4 at 0.3723 0.9594 0.2500
Volume 91.1 Å³ per formula unit, formation energy 0.29 eV per formula unit